## Relaxed crystal structures (computed, ±0.07 eV per atom)

### U3Si
Space group Pm-3m (No. 221), 4 atoms in the conventional cell
Cell: a = 4.276 Å
U ×3 at 0.5000 0.5000 0.0000
Si ×1 at 0.0000 0.0000 0.0000
Volume 78.2 Å³ per formula unit, formation energy -1.10 eV per formula unit
Same arrangement of atoms: Ce3Gd, Pm3Ge, Nb3Ge, Y3Si

### U3Si
Space group I4/mmm (No. 139), 16 atoms in the conventional cell
Cell: a = 6.080 Å, c = 8.419 Å
U ×4 at 0.5000 0.5000 0.2119
U ×8 at 0.2668 0.7332 0.5000
Si ×4 at 0.0000 0.5000 0.7500
Volume 77.8 Å³ per formula unit, formation energy -1.18 eV per formula unit

### USi2
Space group P6/mmm (No. 191), 3 atoms in the conventional cell
Cell: a = 4.036 Å, c = 3.798 Å
U ×1 at 0.0000 0.0000 0.0000
Si ×2 at 0.6667 0.3333 0.5000
Volume 53.6 Å³ per formula unit, formation energy -1.36 eV per formula unit
Same arrangement of atoms: TbGa2, ThAl2, YSi2, GdSi2

### V5Si3
Space group I4/mcm (No. 140), 32 atoms in the conventional cell
Cell: a = 6.177 Å, c = 11.042 Å
V ×4 at 0.0000 0.0000 0.0000
V ×16 at 0.1651 0.6651 0.3487
Si ×4 at 0.5000 0.5000 0.2500
Si ×8 at 0.6330 0.1330 0.5000
Volume 105.3 Å³ per formula unit, formation energy -4.29 eV per formula unit
Same arrangement of atoms: Ta5Si3, Yb5Au3, Dy5Ga3, Sm5Ga3

### VSi2
Space group P6_422 (No. 181), 9 atoms in the conventional cell
Cell: a = 4.551 Å, c = 6.335 Å
V ×3 at 0.0000 0.5000 0.3333
Si ×6 at 0.8374 0.6748 0.0000
Volume 37.9 Å³ per formula unit, formation energy -1.30 eV per formula unit
Same arrangement of atoms: CrSi2

### V5Si3
Space group I4/mcm (No. 140), 32 atoms in the conventional cell
Cell: a = 9.379 Å, c = 4.726 Å
V ×16 at 0.2759 0.4252 0.0000
V ×4 at 0.0000 0.5000 0.7500
Si ×8 at 0.1655 0.3345 0.5000
Si ×4 at 0.5000 0.5000 0.7500
Volume 103.9 Å³ per formula unit, formation energy -4.56 eV per formula unit
Same arrangement of atoms: Zr5Al3, Dy5In3, Ca5Pt3, Ti5Ga3